Crystal structures (computed, ±0.07 eV per atom)

### Li3TmN6O18
Space group P2_1/c (No. 14), 112 atoms in the conventional cell
Cell: a = 7.663 Å, b = 7.406 Å, c = 24.525 Å, β = 105.65 °
Li ×4; neighbours 5 O at 1.95–2.26 Å
Li ×4; neighbours 5 O at 1.91–2.49 Å
Li ×4; neighbours 5 O at 2.00–2.36 Å
Tm ×4; neighbours 10 O at 2.37–2.51 Å
N ×4; neighbours 3 O at 1.22–1.27 Å
N ×4; neighbours 3 O at 1.20–1.28 Å
N ×4; neighbours 3 O at 1.23–1.26 Å
N ×4; neighbours 3 O at 1.21–1.30 Å
N ×4; neighbours 3 O at 1.22–1.28 Å
N ×4; neighbours 3 O at 1.22–1.28 Å
O ×4; neighbours 1 N at 1.27 Å, 1 Li at 1.98 Å, 1 Tm at 2.38 Å
O ×4; neighbours 1 N at 1.26 Å, 1 Li at 2.22 Å, 1 Tm at 2.51 Å
O ×4; neighbours 1 N at 1.26 Å, 1 Tm at 2.37 Å
O ×4; neighbours 1 N at 1.20 Å, 1 Li at 2.49 Å
O ×4; neighbours 1 N at 1.21 Å, 1 Li at 2.36 Å
O ×4; neighbours 1 N at 1.26 Å, 1 Tm at 2.42 Å
O ×4; neighbours 1 N at 1.23 Å, 1 Li at 2.01 Å
O ×4; neighbours 1 N at 1.22 Å
O ×4; neighbours 1 N at 1.28 Å, 1 Li at 2.04 Å, 1 Tm at 2.45 Å
O ×4; neighbours 1 N at 1.22 Å, 1 Li at 1.96 Å
O ×4; neighbours 1 N at 1.30 Å, 1 Li at 2.06 Å, 1 Tm at 2.41 Å
O ×4; neighbours 1 N at 1.24 Å, 1 Tm at 2.42 Å
O ×4; neighbours 1 N at 1.28 Å, 1 Li at 2.03 Å, 1 Tm at 2.40 Å
O ×4; neighbours 1 N at 1.22 Å, 1 Li at 2.06 Å
O ×4; neighbours 1 N at 1.25 Å, 1 Tm at 2.44 Å
O ×4; neighbours 1 N at 1.28 Å, 1 Li at 2.00 Å, 1 Tm at 2.39 Å
O ×4; neighbours 1 N at 1.27 Å, 2 Li at 1.91–1.95 Å
O ×4; neighbours 1 N at 1.26 Å, 2 Li at 1.92–2.26 Å
Volume 335.1 Å³ per formula unit, formation energy -28.40 eV per formula unit

### BiNbO3
Space group Pm-3m (No. 221), 5 atoms in the conventional cell
Cell: a = 4.051 Å
Nb ×1; neighbours 6 O at 2.03 Å
Bi ×1; neighbours 12 O at 2.86 Å
O ×3; neighbours 2 Nb at 2.03 Å, 4 Bi at 2.86 Å
Volume 66.5 Å³ per formula unit, formation energy -9.09 eV per formula unit
Same arrangement of atoms: LiEuH3, LiGdO3, LaPtO3, CaCuO3

### Nb2Ge2O7
Space group P2_1 (No. 4), 44 atoms in the conventional cell
Cell: a = 7.912 Å, b = 5.629 Å, c = 13.233 Å, β = 96.81 °
Nb ×2; neighbours 6 O at 1.85–2.13 Å
Nb ×2; neighbours 6 O at 1.79–2.43 Å
Nb ×2; neighbours 6 O at 1.82–2.23 Å
Nb ×2; neighbours 6 O at 1.81–2.29 Å
Ge ×2; neighbours 2 O at 1.88 Å
Ge ×2; neighbours 3 O at 1.92–2.04 Å
Ge ×2; neighbours 3 O at 1.93–2.07 Å
Ge ×2; neighbours 3 O at 1.91–2.20 Å
O ×2; neighbours 1 Nb at 1.85 Å, 1 Ge at 1.88 Å
O ×2; neighbours 1 Ge at 1.92 Å, 2 Nb at 2.04–2.11 Å
O ×2; neighbours 2 Nb at 1.82–2.07 Å
O ×2; neighbours 2 Nb at 2.00–2.07 Å, 1 Ge at 2.01 Å
O ×2; neighbours 1 Nb at 1.88 Å, 1 Ge at 1.89 Å
O ×2; neighbours 2 Nb at 1.87–2.43 Å, 1 Ge at 2.04 Å
O ×2; neighbours 2 Nb at 1.79–2.13 Å
O ×2; neighbours 1 Nb at 1.89 Å, 1 Ge at 1.91 Å
O ×2; neighbours 1 Ge at 1.93 Å, 2 Nb at 2.03–2.14 Å
O ×2; neighbours 2 Nb at 1.99–2.09 Å, 1 Ge at 2.01 Å
O ×2; neighbours 2 Nb at 1.91–2.23 Å, 1 Ge at 2.07 Å
O ×2; neighbours 1 Nb at 1.97 Å, 2 Ge at 1.98–2.20 Å
O ×2; neighbours 2 Nb at 1.81–2.29 Å
O ×2; neighbours 2 Nb at 1.84–2.10 Å
Volume 146.3 Å³ per formula unit, formation energy -24.39 eV per formula unit

### Ca6N3Br2Cl
Space group P-3m1 (No. 164), 12 atoms in the conventional cell
Cell: a = 3.682 Å, c = 20.161 Å
Ca ×2; neighbours 3 N at 2.45 Å, 3 Cl at 2.95 Å
Ca ×2; neighbours 3 N at 2.45 Å, 3 Br at 3.06 Å
Ca ×2; neighbours 3 N at 2.45 Å, 3 Br at 3.06 Å
Br ×2; neighbours 6 Ca at 3.06 Å
N ×2; neighbours 6 Ca at 2.45 Å
N ×1; neighbours 6 Ca at 2.45 Å
Cl ×1; neighbours 6 Ca at 2.95 Å
Volume 236.7 Å³ per formula unit, formation energy -19.74 eV per formula unit
Same arrangement of atoms: Ba6N3Br2Cl

### U2Rh3Pd3
Space group Pmmm (No. 47), 8 atoms in the conventional cell
Cell: a = 3.905 Å, b = 4.021 Å, c = 8.308 Å
U ×2; neighbours 6 Rh at 2.80 Å, 6 Pd at 2.85–2.93 Å, 6 U at 3.91–4.26 Å
Pd ×1; neighbours 4 Pd at 2.80 Å, 4 Rh at 2.89 Å, 4 U at 2.89 Å
Pd ×1; neighbours 8 Rh at 2.80–2.86 Å, 4 U at 2.85 Å
Pd ×1; neighbours 4 Pd at 2.80 Å, 4 Rh at 2.85 Å, 4 U at 2.93 Å
Rh ×2; neighbours 4 U at 2.80 Å, 6 Pd at 2.85–2.89 Å, 2 Rh at 2.90 Å
Rh ×1; neighbours 4 Pd at 2.80 Å, 4 U at 2.81 Å, 4 Rh at 2.90 Å
Volume 130.5 Å³ per formula unit, formation energy -5.67 eV per formula unit

### Se
Space group Pm-3m (No. 221), 1 atoms in the conventional cell
Cell: a = 2.789 Å
Se ×1; neighbours 6 Se at 2.79 Å
Volume 21.7 Å³ per formula unit, formation energy 0.23 eV per formula unit
Same arrangement of atoms: Sb, K, As

### Li3Mn2P4O14
Space group Pc (No. 7), 92 atoms in the conventional cell
Cell: a = 11.205 Å, b = 9.614 Å, c = 9.564 Å, β = 102.17 °
Li ×2; neighbours 5 O at 1.92–2.48 Å
Li ×2; neighbours 4 O at 1.89–1.97 Å
Li ×2; neighbours 5 O at 1.92–2.32 Å
Li ×2; neighbours 4 O at 1.85–2.00 Å
Li ×2; neighbours 4 O at 1.84–2.03 Å
Li ×2; neighbours 4 O at 1.90–2.02 Å
Mn ×2; neighbours 5 O at 1.99–2.25 Å
Mn ×2; neighbours 5 O at 1.89–2.09 Å
Mn ×2; neighbours 6 O at 2.05–2.52 Å
Mn ×2; neighbours 6 O at 1.89–2.24 Å
P ×2; neighbours 4 O at 1.48–1.56 Å
P ×2; neighbours 4 O at 1.48–1.63 Å
P ×2; neighbours 4 O at 1.50–1.59 Å
P ×2; neighbours 4 O at 1.50–1.59 Å
P ×2; neighbours 4 O at 1.51–1.61 Å
P ×2; neighbours 4 O at 1.49–1.57 Å
P ×2; neighbours 4 O at 1.49–1.60 Å
P ×2; neighbours 4 O at 1.49–1.59 Å
O ×2; neighbours 1 P at 1.48 Å, 2 Li at 1.90–2.03 Å
O ×2; neighbours 1 P at 1.51 Å, 1 Li at 1.98 Å, 1 Mn at 2.14 Å
O ×2; neighbours 1 P at 1.53 Å, 2 Mn at 2.09–2.22 Å
O ×2; neighbours 1 P at 1.54 Å, 1 Mn at 1.89 Å, 1 Li at 2.32 Å
O ×2; neighbours 2 P at 1.56–1.63 Å
O ×2; neighbours 1 P at 1.49 Å, 1 Mn at 1.99 Å
O ×2; neighbours 1 P at 1.55 Å, 2 Li at 2.00–2.10 Å, 1 Mn at 2.11 Å
O ×2; neighbours 1 P at 1.49 Å, 2 Li at 1.92 Å
O ×2; neighbours 2 P at 1.59 Å
O ×2; neighbours 1 P at 1.50 Å, 2 Li at 1.97 Å, 1 Mn at 2.52 Å
O ×2; neighbours 1 P at 1.57 Å, 2 Mn at 1.96–2.27 Å, 1 Li at 2.29 Å
O ×2; neighbours 1 P at 1.52 Å, 1 Mn at 1.89 Å
O ×2; neighbours 1 P at 1.51 Å, 1 Li at 1.92 Å, 1 Mn at 2.15 Å
O ×2; neighbours 1 P at 1.50 Å, 2 Li at 1.98–2.00 Å
O ×2; neighbours 1 P at 1.51 Å, 1 Li at 2.01 Å, 1 Mn at 2.17 Å
O ×2; neighbours 1 P at 1.55 Å, 1 Mn at 1.96 Å, 1 Li at 1.97 Å
O ×2; neighbours 1 P at 1.52 Å, 2 Li at 1.98–2.48 Å, 1 Mn at 2.07 Å
O ×2; neighbours 1 P at 1.56 Å, 2 Mn at 1.92–2.25 Å
O ×2; neighbours 2 P at 1.57–1.61 Å
O ×2; neighbours 1 P at 1.49 Å, 2 Li at 1.89–1.95 Å
O ×2; neighbours 1 P at 1.48 Å, 1 Li at 1.85 Å
O ×2; neighbours 1 P at 1.55 Å, 1 Li at 1.96 Å, 1 Mn at 1.97 Å
O ×2; neighbours 1 P at 1.51 Å, 1 Li at 1.94 Å, 1 Mn at 2.24 Å
O ×2; neighbours 2 P at 1.59 Å
O ×2; neighbours 1 P at 1.54 Å, 2 Mn at 1.93–2.27 Å
O ×2; neighbours 1 P at 1.50 Å, 1 Mn at 2.05 Å
O ×2; neighbours 1 P at 1.54 Å, 1 Mn at 1.98 Å, 1 Li at 2.02 Å
O ×2; neighbours 1 P at 1.49 Å, 2 Li at 1.84–1.97 Å
Volume 251.8 Å³ per formula unit, formation energy -57.74 eV per formula unit

### Li5Nb2V5O12
Space group P1 (No. 1), 24 atoms in the conventional cell
Cell: a = 5.010 Å, b = 5.052 Å, c = 9.737 Å, α = 84.36 °, β = 80.27 °, γ = 61.36 °
Li ×1; neighbours 6 O at 1.95–2.11 Å
Li ×1; neighbours 6 O at 2.00–2.28 Å
Li ×1; neighbours 6 O at 1.96–2.25 Å
Li ×1; neighbours 6 O at 1.92–2.25 Å
Li ×1; neighbours 6 O at 1.96–2.16 Å
Nb ×1; neighbours 6 O at 2.02–2.11 Å, 2 V at 2.58–2.68 Å
Nb ×1; neighbours 6 O at 2.07–2.16 Å, 3 V at 2.54–2.84 Å
V ×1; neighbours 6 O at 2.05–2.12 Å, 1 V at 2.83 Å, 1 Nb at 2.84 Å
V ×1; neighbours 6 O at 1.99–2.20 Å, 1 V at 2.55 Å, 1 Nb at 2.58 Å
V ×1; neighbours 6 O at 2.01–2.14 Å, 1 V at 2.63 Å, 1 Nb at 2.70 Å
V ×1; neighbours 6 O at 2.01–2.13 Å, 1 V at 2.55 Å, 1 Nb at 2.68 Å
V ×1; neighbours 6 O at 2.04–2.17 Å, 1 Nb at 2.54 Å, 2 V at 2.63–2.83 Å
O ×1; neighbours 3 Li at 2.02–2.06 Å, 2 V at 2.07–2.13 Å, 1 Nb at 2.08 Å
O ×1; neighbours 3 Li at 1.92–1.96 Å, 2 V at 2.00 Å, 1 Nb at 2.08 Å
O ×1; neighbours 3 V at 2.04–2.14 Å, 1 Nb at 2.08 Å, 2 Li at 2.10–2.25 Å
O ×1; neighbours 3 V at 2.09–2.11 Å, 1 Nb at 2.12 Å, 2 Li at 2.25–2.28 Å
O ×1; neighbours 3 Li at 1.99–2.03 Å, 2 V at 2.09–2.13 Å, 1 Nb at 2.11 Å
O ×1; neighbours 3 Li at 1.92–2.11 Å, 2 V at 2.02–2.07 Å, 1 Nb at 2.03 Å
O ×1; neighbours 1 Nb at 2.07 Å, 3 V at 2.07–2.17 Å, 2 Li at 2.07–2.19 Å
O ×1; neighbours 2 Li at 1.96–2.00 Å, 3 V at 2.01–2.05 Å, 1 Nb at 2.13 Å
O ×1; neighbours 1 Nb at 2.02 Å, 2 V at 2.05 Å, 3 Li at 2.06–2.13 Å
O ×1; neighbours 2 V at 1.99–2.02 Å, 1 Nb at 2.04 Å, 3 Li at 2.05–2.16 Å
O ×1; neighbours 2 Li at 1.99–2.08 Å, 3 V at 2.02–2.20 Å, 1 Nb at 2.16 Å
O ×1; neighbours 2 Li at 2.06–2.18 Å, 1 Nb at 2.09 Å, 3 V at 2.11–2.14 Å
Volume 213.1 Å³ per formula unit, formation energy -58.33 eV per formula unit